## Relaxed crystal structures (calculated, ±4 kJ/mol per atom)

### Rb2PuCl4O2
Space group C2/m (No. 12), 18 atoms in the conventional cell
Cell: a = 11.296 Å, b = 7.510 Å, c = 5.507 Å, β = 95.97 °
Rb ×4 at 0.6563 0.5000 0.2953; neighbours 8 Cl at 3.32–3.50 Å, 1 O at 3.45 Å
Pu ×2 at 0.0000 0.5000 0.0000; neighbours 2 O at 1.75 Å, 4 Cl at 2.66 Å
Cl ×8 at 0.8905 0.7575 0.2207; neighbours 1 Pu at 2.66 Å, 4 Rb at 3.32–3.50 Å
O ×4 at 0.1168 0.5000 0.2344; neighbours 1 Pu at 1.75 Å, 1 Rb at 3.45 Å
Volume 232.3 Å³ per formula unit, formation energy −1992 kJ/mol

---

### Pu2Te4Cl2O11
Space group P-1 (No. 2), 38 atoms in the conventional cell
Cell: a = 8.018 Å, b = 9.485 Å, c = 10.435 Å, α = 109.47 °, β = 108.11 °, γ = 98.08 °
Pu ×2 at 0.3773 0.6132 0.6187; neighbours 7 O at 2.16–2.44 Å
Pu ×2 at 0.1222 0.8764 0.8825; neighbours 7 O at 2.12–2.43 Å
Te ×2 at 0.0036 0.7752 0.4963; neighbours 4 O at 1.84–2.11 Å
Te ×2 at 0.2079 0.5415 0.2399; neighbours 3 O at 1.83–1.92 Å, 1 Cl at 2.77 Å
Te ×2 at 0.7474 0.9969 0.7079; neighbours 3 O at 1.83–1.93 Å
Te ×2 at 0.5277 0.7422 0.0538; neighbours 3 O at 1.85–1.87 Å
Cl ×2 at 0.9072 0.6415 0.1283; neighbours 1 Te at 2.77 Å
Cl ×2 at 0.6422 0.9034 0.3933
O ×2 at 0.6904 0.9211 0.0851; neighbours 1 Te at 1.85 Å, 1 Pu at 2.12 Å
O ×2 at 0.0556 0.3490 0.1808; neighbours 1 Te at 1.83 Å, 1 Pu at 2.16 Å
O ×2 at 0.5687 0.8251 0.6641; neighbours 1 Te at 1.83 Å, 1 Pu at 2.16 Å
O ×2 at 0.1710 0.7605 0.6646; neighbours 1 Te at 1.91 Å, 2 Pu at 2.35–2.37 Å
O ×2 at 0.9256 0.8942 0.6621; neighbours 2 Te at 1.93–2.06 Å, 1 Pu at 2.43 Å
O ×2 at 0.8272 0.5962 0.4397; neighbours 1 Te at 1.84 Å, 1 Pu at 2.16 Å
O ×2 at 0.1699 0.6482 0.4134; neighbours 2 Te at 1.90–2.11 Å, 1 Pu at 2.42 Å
O ×2 at 0.8908 0.0056 0.8946; neighbours 1 Te at 1.90 Å, 2 Pu at 2.26–2.38 Å
O ×2 at 0.4029 0.5096 0.3803; neighbours 1 Te at 1.92 Å, 2 Pu at 2.24–2.44 Å
O ×2 at 0.3306 0.8259 0.0531; neighbours 1 Te at 1.86 Å, 1 Pu at 2.27 Å
O ×2 at 0.4619 0.6524 0.8499; neighbours 1 Te at 1.87 Å, 1 Pu at 2.18 Å
Volume 342.1 Å³ per formula unit, formation energy −3421 kJ/mol

---

### Rb6Cl4O
Space group R-3c (No. 167), 66 atoms in the conventional cell
Cell: a = 12.445 Å, c = 15.677 Å
Rb ×36 at 0.6952 0.1747 0.7339; neighbours 1 O at 2.67 Å, 5 Cl at 3.21–3.47 Å
Cl ×6 at 0.3333 0.6667 0.9167; neighbours 6 Rb at 3.21 Å
Cl ×18 at 0.2918 0.3333 0.5833; neighbours 8 Rb at 3.35–3.47 Å
O ×6 at 0.3333 0.6667 0.6667; neighbours 6 Rb at 2.67 Å
Volume 350.5 Å³ per formula unit, formation energy −2074 kJ/mol
Same arrangement of atoms: Cs6Cl4O, Na4RuH6, Li4RuH6, Ba4USe6

---

### RbClO4
Space group F-43m (No. 216), 24 atoms in the conventional cell
Cell: a = 7.513 Å
Rb ×4 at 0.2500 0.2500 0.7500; neighbours 12 O at 3.15 Å, 6 Cl at 3.76 Å
Cl ×4 at 0.2500 0.7500 0.7500; neighbours 4 O at 1.44 Å, 6 Rb at 3.76 Å
O ×16 at 0.6392 0.3608 0.6392; neighbours 1 Cl at 1.44 Å, 3 Rb at 3.15 Å
Volume 106.0 Å³ per formula unit, formation energy −430 kJ/mol
Same arrangement of atoms: KClO4, NaBH4, KBH4

---

## Relaxed crystal structures (±0.04 eV per atom)

Rb4Cl2O
Space group I-42d (No. 122), 28 atoms in the conventional cell
Cell: a = 9.045 Å, c = 9.836 Å
Rb ×16 at 0.0676 0.7088 0.4569; neighbours 2 O at 2.74–3.50 Å, 4 Cl at 3.13–3.41 Å
Cl ×8 at 0.3948 0.7500 0.6250; neighbours 8 Rb at 3.13–3.41 Å
O ×4 at 0.5000 0.0000 0.2500; neighbours 8 Rb at 2.74–3.50 Å
Volume 201.2 Å³ per formula unit, formation energy -12.19 eV per formula unit

Rb3ClO
Space group Pnma (No. 62), 20 atoms in the conventional cell
Cell: a = 7.709 Å, b = 10.639 Å, c = 7.402 Å
Rb ×4 at 0.4728 0.7500 0.5854; neighbours 2 O at 2.74 Å, 2 Cl at 3.27 Å
Rb ×8 at 0.2033 0.0452 0.7016; neighbours 2 O at 2.75–2.77 Å, 3 Cl at 3.28–3.70 Å
Cl ×4 at 0.0605 0.7500 0.4818; neighbours 8 Rb at 3.27–3.70 Å
O ×4 at 0.5000 0.5000 0.5000; neighbours 6 Rb at 2.74–2.77 Å
Volume 151.8 Å³ per formula unit, formation energy -7.78 eV per formula unit

RbZnSClO4
Space group P2_1/c (No. 14), 32 atoms in the conventional cell
Cell: a = 7.145 Å, b = 9.592 Å, c = 8.307 Å, β = 95.77 °
Rb ×4 at 0.6378 0.4182 0.8007; neighbours 7 O at 2.87–3.75 Å, 3 Cl at 3.31–3.35 Å
Zn ×4 at 0.9043 0.6975 0.4595; neighbours 3 O at 1.95–1.97 Å, 1 Cl at 2.19 Å
S ×4 at 0.1046 0.9310 0.2682; neighbours 4 O at 1.44–1.49 Å
Cl ×4 at 0.3809 0.1807 0.9658; neighbours 1 Zn at 2.19 Å, 3 Rb at 3.31–3.35 Å
O ×4 at 0.9635 0.6208 0.8731; neighbours 1 S at 1.48 Å, 1 Zn at 1.95 Å, 2 Rb at 3.05–3.75 Å
O ×4 at 0.1130 0.8346 0.1289; neighbours 1 S at 1.49 Å, 1 Zn at 1.97 Å, 1 Rb at 3.03 Å
O ×4 at 0.0287 0.4326 0.7080; neighbours 1 S at 1.48 Å, 1 Zn at 1.96 Å, 1 Rb at 2.97 Å
O ×4 at 0.7111 0.4427 0.1452; neighbours 1 S at 1.44 Å, 3 Rb at 2.87–3.75 Å
Volume 141.6 Å³ per formula unit, formation energy -15.21 eV per formula unit

RbYSeCl2O3
Space group P-1 (No. 2), 16 atoms in the conventional cell
Cell: a = 6.533 Å, b = 6.949 Å, c = 8.692 Å, α = 80.98 °, β = 74.47 °, γ = 88.69 °
Rb ×2 at 0.2647 0.2792 0.6131; neighbours 1 O at 2.94 Å, 6 Cl at 3.24–4.10 Å
Y ×2 at 0.3600 0.7474 0.0216; neighbours 5 O at 2.27–2.41 Å, 2 Cl at 2.62 Å
Se ×2 at 0.1296 0.2415 0.0892; neighbours 3 O at 1.67–1.70 Å
Cl ×2 at 0.2552 0.6716 0.3402; neighbours 1 Y at 2.64 Å, 3 Rb at 3.30–3.33 Å
Cl ×2 at 0.6070 0.1851 0.2899; neighbours 1 Y at 2.62 Å, 3 Rb at 3.24–4.10 Å
O ×2 at 0.3167 0.4238 0.0157; neighbours 1 Se at 1.70 Å, 2 Y at 2.28–2.37 Å
O ×2 at 0.3132 0.0701 0.0326; neighbours 1 Se at 1.70 Å, 2 Y at 2.27–2.41 Å
O ×2 at 0.0011 0.7402 0.0527; neighbours 1 Se at 1.67 Å, 1 Y at 2.29 Å, 1 Rb at 2.94 Å
Volume 187.7 Å³ per formula unit, formation energy -18.42 eV per formula unit

Rb2U2Cl4O7
Space group P2_1/c (No. 14), 60 atoms in the conventional cell
Cell: a = 8.395 Å, b = 8.481 Å, c = 20.994 Å, β = 111.13 °
Rb ×4 at 0.0710 0.7379 0.9357; neighbours 5 O at 2.85–3.55 Å, 4 Cl at 3.21–3.64 Å
Rb ×4 at 0.3053 0.9399 0.7469; neighbours 3 O at 2.85–3.12 Å, 6 Cl at 3.28–3.99 Å
U ×4 at 0.5703 0.6180 0.9390; neighbours 4 O at 1.79–2.30 Å, 3 Cl at 2.72–2.95 Å
U ×4 at 0.7871 0.7962 0.6342; neighbours 3 O at 1.78–2.16 Å, 3 Cl at 2.65–2.75 Å
Cl ×4 at 0.6717 0.7733 0.8465; neighbours 1 U at 2.72 Å, 3 Rb at 3.21–3.49 Å
Cl ×4 at 0.9994 0.7106 0.7568; neighbours 1 U at 2.65 Å, 3 Rb at 3.29–3.59 Å
Cl ×4 at 0.8185 0.6496 0.5227; neighbours 2 U at 2.75–2.95 Å, 2 Rb at 3.40–3.64 Å
Cl ×4 at 0.6208 0.9918 0.6917; neighbours 2 U at 2.72–2.84 Å, 2 Rb at 3.28–3.99 Å
O ×4 at 0.3986 0.7544 0.9245; neighbours 1 U at 1.79 Å, 1 Rb at 2.85 Å
O ×4 at 0.2520 0.9882 0.5480; neighbours 1 U at 1.79 Å, 2 Rb at 2.99–3.55 Å
O ×4 at 0.6474 0.6419 0.6390; neighbours 1 U at 1.78 Å, 1 Rb at 2.85 Å
O ×4 at 0.9453 0.9356 0.6314; neighbours 1 U at 1.79 Å, 2 Rb at 2.91–3.12 Å
O ×4 at 0.5967 0.9136 0.5497; neighbours 3 U at 2.16–2.30 Å
O ×4 at 0.2623 0.6725 0.6430; neighbours 1 O at 1.20 Å, 1 Rb at 3.08 Å
O ×4 at 0.2643 0.6419 0.5873; neighbours 1 O at 1.20 Å, 1 Rb at 3.17 Å
Volume 348.6 Å³ per formula unit, formation energy -35.36 eV per formula unit

Rb7V2U8ClO32
Space group Pnma (No. 62), 200 atoms in the conventional cell
Cell: a = 14.144 Å, b = 21.339 Å, c = 11.783 Å
Rb ×8 at 0.0230 0.3537 0.9188; neighbours 8 O at 2.80–3.69 Å, 1 Cl at 3.81 Å
Rb ×8 at 0.4812 0.9747 0.7546; neighbours 8 O at 2.88–3.38 Å
Rb ×8 at 0.4716 0.8463 0.0453; neighbours 9 O at 2.75–3.68 Å, 1 Cl at 3.68 Å
Rb ×4 at 0.8685 0.7500 0.7656; neighbours 8 O at 2.77–3.32 Å
U ×4 at 0.7226 0.7500 0.4806; neighbours 6 O at 1.82–2.38 Å, 1 Cl at 2.88 Å
U ×8 at 0.2302 0.5763 0.5424; neighbours 7 O at 1.82–2.52 Å
U ×4 at 0.2320 0.7500 0.4496; neighbours 6 O at 1.82–2.39 Å, 1 Cl at 2.86 Å
U ×8 at 0.2211 0.5769 0.9295; neighbours 7 O at 1.82–2.52 Å
U ×8 at 0.2491 0.4064 0.7357; neighbours 6 O at 1.83–2.28 Å, 1 Cl at 3.49 Å
V ×8 at 0.6347 0.6623 0.7680; neighbours 4 O at 1.63–1.74 Å
Cl ×4 at 0.1782 0.2500 0.7324; neighbours 4 U at 2.86–3.49 Å, 4 Rb at 3.68–3.81 Å
O ×8 at 0.8072 0.1857 0.3913; neighbours 1 V at 1.74 Å, 2 U at 2.39–2.52 Å, 2 Rb at 3.20–3.68 Å
O ×8 at 0.6480 0.0904 0.4144; neighbours 1 U at 1.82 Å, 2 Rb at 2.90–3.04 Å
O ×8 at 0.8782 0.4088 0.7594; neighbours 1 U at 1.83 Å, 3 Rb at 2.89–3.56 Å
O ×8 at 0.6681 0.9162 0.7656; neighbours 1 V at 1.74 Å, 2 U at 2.42 Å, 1 Rb at 2.93 Å
O ×8 at 0.4800 0.3305 0.2222; neighbours 1 V at 1.63 Å, 3 Rb at 2.79–3.24 Å
O ×8 at 0.2628 0.5244 0.3797; neighbours 3 U at 2.25 Å
O ×8 at 0.8442 0.5904 0.6086; neighbours 1 U at 1.82 Å, 2 Rb at 2.88 Å
O ×8 at 0.1830 0.6858 0.8612; neighbours 1 V at 1.74 Å, 2 U at 2.38–2.52 Å, 1 Rb at 3.32 Å
O ×8 at 0.2529 0.5248 0.0919; neighbours 3 U at 2.24–2.26 Å
O ×8 at 0.7626 0.1500 0.9281; neighbours 3 U at 2.23–2.30 Å, 2 Rb at 3.33–3.69 Å
O ×4 at 0.1455 0.2500 0.9983; neighbours 1 U at 1.82 Å, 3 Rb at 2.79–2.96 Å
O ×4 at 0.1558 0.2500 0.4678; neighbours 1 U at 1.82 Å, 3 Rb at 2.77–2.88 Å
O ×8 at 0.1054 0.9346 0.5113; neighbours 1 U at 1.82 Å, 2 Rb at 2.75–3.38 Å
O ×8 at 0.5953 0.9329 0.5437; neighbours 1 U at 1.82 Å, 2 Rb at 2.80–3.09 Å
O ×4 at 0.8980 0.2500 0.9277; neighbours 1 U at 1.82 Å, 2 Rb at 2.84 Å
O ×8 at 0.2477 0.8504 0.3997; neighbours 3 U at 2.23–2.31 Å, 1 Rb at 3.25 Å
O ×8 at 0.6194 0.4045 0.7697; neighbours 1 U at 1.84 Å, 3 Rb at 2.82–3.24 Å
O ×4 at 0.6101 0.7500 0.0990; neighbours 1 U at 1.82 Å, 2 Rb at 2.91 Å
Volume 889.1 Å³ per formula unit, formation energy -150.43 eV per formula unit

Re3Cl9O5
Space group P1 (No. 1), 34 atoms in the conventional cell
Cell: a = 6.952 Å, b = 9.263 Å, c = 15.197 Å, α = 89.97 °, β = 89.90 °, γ = 68.07 °
Re ×1 at 0.4193 0.0811 0.2500; neighbours 2 O at 1.66–1.87 Å, 4 Cl at 2.29–2.79 Å
Re ×1 at 0.0512 0.4798 0.2500; neighbours 2 O at 1.79–1.83 Å, 3 Cl at 2.25–2.45 Å
Re ×1 at 0.4320 0.6607 0.2500; neighbours 1 O at 1.81 Å, 5 Cl at 2.28–2.45 Å
Re ×1 at 0.5116 0.9188 0.7500; neighbours 2 O at 1.66–1.87 Å, 4 Cl at 2.29–2.79 Å
Re ×1 at 0.5416 0.5197 0.7500; neighbours 2 O at 1.79–1.82 Å, 3 Cl at 2.25–2.45 Å
Re ×1 at 0.1027 0.3390 0.7500; neighbours 1 O at 1.81 Å, 5 Cl at 2.28–2.45 Å
Cl ×1 at 0.4361 0.9367 0.6027; neighbours 1 Re at 2.29 Å
Cl ×1 at 0.1244 0.3361 0.5999; neighbours 1 Re at 2.28 Å
Cl ×1 at 0.5403 0.4551 0.6072; neighbours 1 Re at 2.25 Å
Cl ×1 at 0.4349 0.9367 0.8973; neighbours 1 Re at 2.29 Å
Cl ×1 at 0.1233 0.3361 0.9000; neighbours 1 Re at 2.28 Å
Cl ×1 at 0.5393 0.4551 0.8928; neighbours 1 Re at 2.25 Å
Cl ×1 at 0.3618 0.0633 0.1027; neighbours 1 Re at 2.29 Å
Cl ×1 at 0.4510 0.6638 0.1000; neighbours 1 Re at 2.28 Å
Cl ×1 at 0.9849 0.5457 0.1075; neighbours 1 Re at 2.25 Å
Cl ×1 at 0.3606 0.0633 0.3974; neighbours 1 Re at 2.29 Å
Cl ×1 at 0.4498 0.6638 0.4000; neighbours 1 Re at 2.28 Å
Cl ×1 at 0.9839 0.5458 0.3925; neighbours 1 Re at 2.25 Å
Cl ×1 at 0.0850 0.0902 0.7500; neighbours 2 Re at 2.35–2.79 Å
Cl ×1 at 0.1673 0.5809 0.7500; neighbours 2 Re at 2.44 Å
Cl ×1 at 0.4780 0.1949 0.7500; neighbours 2 Re at 2.45–2.48 Å
Cl ×1 at 0.1652 0.9089 0.2500; neighbours 2 Re at 2.35–2.79 Å
Cl ×1 at 0.7376 0.4192 0.2500; neighbours 2 Re at 2.44 Å
Cl ×1 at 0.6623 0.8059 0.2500; neighbours 2 Re at 2.45–2.48 Å
O ×1 at 0.7666 0.8720 0.7500; neighbours 1 Re at 1.66 Å
O ×1 at 0.8245 0.4447 0.7500; neighbours 2 Re at 1.81 Å
O ×1 at 0.4887 0.7243 0.7500; neighbours 2 Re at 1.79–1.87 Å
O ×1 at 0.6267 0.1292 0.2500; neighbours 1 Re at 1.66 Å
O ×1 at 0.2598 0.5544 0.2500; neighbours 2 Re at 1.81 Å
O ×1 at 0.2013 0.2752 0.2500; neighbours 2 Re at 1.79–1.87 Å
O ×1 at 0.8430 0.6691 0.5871
O ×1 at 0.8420 0.6691 0.9130
O ×1 at 0.5019 0.3309 0.0865
O ×1 at 0.5011 0.3309 0.4137
Volume 453.9 Å³ per formula unit, formation energy -7.16 eV per formula unit

Re2Cl7O3
Space group P2_1/c (No. 14), 48 atoms in the conventional cell
Cell: a = 6.109 Å, b = 10.845 Å, c = 16.682 Å, β = 106.13 °
Re ×4 at 0.5206 0.5821 0.6910; neighbours 2 O at 1.65–2.43 Å, 4 Cl at 2.28 Å
Re ×4 at 0.3286 0.1603 0.4691; neighbours 2 O at 1.68–1.71 Å, 4 Cl at 2.25–2.65 Å
Cl ×4 at 0.3291 0.5289 0.0551; neighbours 2 Re at 2.50–2.65 Å
Cl ×4 at 0.8238 0.0070 0.1586; neighbours 1 Re at 2.28 Å
Cl ×4 at 0.7471 0.2283 0.8073; neighbours 1 Re at 2.28 Å
Cl ×4 at 0.2962 0.5231 0.5633; neighbours 1 Re at 2.28 Å
Cl ×4 at 0.8732 0.9626 0.6345; neighbours 1 Re at 2.26 Å
Cl ×4 at 0.3958 0.7228 0.9180; neighbours 1 Re at 2.25 Å
Cl ×4 at 0.2232 0.2057 0.7176; neighbours 1 Re at 2.29 Å
O ×4 at 0.6095 0.7659 0.0974; neighbours 2 Re at 1.71–2.43 Å
O ×4 at 0.5402 0.5241 0.2472; neighbours 1 Re at 1.65 Å
O ×4 at 0.1071 0.2194 0.4975; neighbours 1 Re at 1.68 Å
Volume 265.4 Å³ per formula unit, formation energy -11.30 eV per formula unit